## Crystal structures (calculated, from a machine-learned potential, ±0.05 eV/atom)

CeCo12B6
Space group R-3m (No. 166), 57 atoms in the conventional cell
Cell: a = 9.416 Å, c = 7.390 Å
Ce ×3 at 0.0000 0.0000 0.0000; neighbours 6 B at 3.04 Å, 18 Co at 3.08–3.24 Å
Co ×18 at 0.3667 0.3667 0.5000; neighbours 4 B at 2.03 Å, 7 Co at 2.47–2.52 Å, 2 Ce at 3.24 Å
Co ×18 at 0.1802 0.0901 0.6335; neighbours 3 B at 2.11 Å, 9 Co at 2.46–2.55 Å, 1 Ce at 3.08 Å
B ×18 at 0.7045 0.8522 0.6213; neighbours 7 Co at 2.03–2.11 Å, 1 Ce at 3.04 Å
Volume 189.1 Å³ per formula unit, formation energy -0.313 eV/atom

---

FeS2
Space group Pnnm (No. 58), 6 atoms in the conventional cell
Cell: a = 4.817 Å, b = 5.870 Å, c = 3.646 Å
Fe ×2 at 0.0000 0.5000 0.5000; neighbours 6 S at 2.42–2.51 Å
S ×4 at 0.1701 0.1117 0.5000; neighbours 1 S at 2.10 Å, 3 Fe at 2.42–2.51 Å
Volume 51.5 Å³ per formula unit, formation energy -0.380 eV/atom

* * *

## Crystal structure (±3 kJ/mol per atom)

### Gd2P4O13
Space group P2_1/c (No. 14), 76 atoms in the conventional cell
Cell: a = 9.304 Å, b = 8.735 Å, c = 14.004 Å, β = 109.06 °
Gd ×4 at 0.9723 0.9814 0.2758; neighbours 7 O at 2.26–2.68 Å
Gd ×4 at 0.5570 0.0253 0.2792; neighbours 7 O at 2.23–2.53 Å
P ×4 at 0.7856 0.2252 0.0565; neighbours 4 O at 1.48–1.59 Å
P ×4 at 0.7280 0.7383 0.1673; neighbours 4 O at 1.48–1.60 Å
P ×4 at 0.7745 0.3019 0.3460; neighbours 4 O at 1.49–1.60 Å
P ×4 at 0.4588 0.2345 0.0458; neighbours 4 O at 1.48–1.60 Å
O ×4 at 0.8759 0.3696 0.0810; neighbours 1 P at 1.49 Å, 1 Gd at 2.26 Å
O ×4 at 0.8205 0.1083 0.1376; neighbours 1 P at 1.48 Å, 1 Gd at 2.28 Å
O ×4 at 0.8954 0.7096 0.1838; neighbours 1 P at 1.52 Å, 2 Gd at 2.31–2.68 Å
O ×4 at 0.8648 0.4092 0.3057; neighbours 1 P at 1.49 Å, 1 Gd at 2.26 Å
O ×4 at 0.8086 0.3528 0.4611; neighbours 2 P at 1.57–1.60 Å
O ×4 at 0.6102 0.2691 0.0187; neighbours 2 P at 1.59 Å
O ×4 at 0.7282 0.8641 0.2432; neighbours 1 P at 1.53 Å, 2 Gd at 2.30–2.40 Å
O ×4 at 0.8124 0.1313 0.3455; neighbours 1 P at 1.53 Å, 2 Gd at 2.41–2.43 Å
O ×4 at 0.6560 0.8178 0.0593; neighbours 2 P at 1.58–1.60 Å
O ×4 at 0.6363 0.6006 0.1708; neighbours 1 P at 1.48 Å, 1 Gd at 2.23 Å
O ×4 at 0.4827 0.1001 0.1144; neighbours 1 P at 1.49 Å, 1 Gd at 2.28 Å
O ×4 at 0.6020 0.3109 0.2949; neighbours 1 P at 1.53 Å, 2 Gd at 2.40–2.53 Å
O ×4 at 0.5951 0.8789 0.4215; neighbours 1 P at 1.48 Å, 1 Gd at 2.30 Å
Volume 268.9 Å³ per formula unit, formation energy -5459 kJ/mol